# CH3F2NOS polymorphs (calculated, ±7 meV/atom)

a) P-1, 100.0 Å³ per formula unit, energy above the lowest 1 meV/atom; a = 5.090 Å, b = 6.175 Å, c = 6.920 Å, α = 69.6 °, β = 80.4 °, γ = 81.5 °
   H: 1 C at 1.09 Å
   C: 3 H at 1.09 Å, 1 N at 1.47 Å
   S: 1 O at 1.41 Å, 1 N at 1.46 Å, 2 F at 1.55 Å
   N: 1 S at 1.46 Å, 1 C at 1.47 Å
   O: 1 S at 1.41 Å
   F: 1 S at 1.55 Å
b) C2/c, 99.7 Å³ per formula unit, energy above the lowest 0 meV/atom; a = 11.503 Å, b = 6.994 Å, c = 10.026 Å, β = 98.7 °
   H: 1 C at 1.08 Å
   C: 3 H at 1.08 Å, 1 N at 1.47 Å
   S: 1 O at 1.41 Å, 1 N at 1.46 Å, 2 F at 1.55 Å
   N: 1 S at 1.46 Å, 1 C at 1.47 Å
   O: 1 S at 1.41 Å
   F: 1 S at 1.55 Å


# CH2O2 polymorphs (±3 kJ/mol)

A) Pna2_1, 47.1 Å³ per formula unit, energy above the lowest 0.0 kJ/mol; a = 10.192 Å, b = 3.469 Å, c = 5.325 Å
   H: 0 to 1 C at 1.09 Å, 0 to 1 O at 1.00 Å
   C: 1 H at 1.09 Å, 2 O at 1.22–1.31 Å
   O: 1 C at 1.22–1.31 Å, 0 to 1 H at 1.00 Å
B) P2_1, 48.2 Å³ per formula unit, energy above the lowest 2.3 kJ/mol; a = 3.499 Å, b = 5.574 Å, c = 9.896 Å, β = 90.6 °
   H: 0 to 1 C at 1.09 Å, 0 to 1 O at 1.00 Å
   C: 1 H at 1.09 Å, 2 O at 1.22–1.31 Å
   O: 1 C at 1.22–1.31 Å, 0 to 1 H at 1.00 Å
C) P2_1, 52.2 Å³ per formula unit, energy above the lowest 10.1 kJ/mol; a = 3.463 Å, b = 7.513 Å, c = 8.029 Å, β = 91.3 °
   H: 0 to 1 C at 1.09 Å, 0 to 1 O at 0.99 Å
   C: 1 H at 1.09 Å, 2 O at 1.21–1.32 Å
   O: 1 C at 1.21–1.32 Å, 0 to 1 H at 0.99 Å


# Crystal structures (±0.07 eV/atom)

### SnH35Si4C12N2
Space group P-1 (No. 2), 216 atoms in the conventional cell
Cell: a = 11.779 Å, b = 12.125 Å, c = 17.368 Å, α = 75.82 °, β = 82.90 °, γ = 64.13 °
Si: neighbours 1 N at 1.74 Å, 3 C at 1.87–1.89 Å
Sn: neighbours 2 N at 2.04–2.08 Å, 1 C at 2.14 Å, 1 Sn at 2.71 Å
H: neighbours 1 C at 1.09 Å
C: neighbours 2 to 3 H at 1.09 Å, 1 Si at 1.87–1.89 Å, 0 to 1 Sn at 2.14 Å
N: neighbours 2 Si at 1.74 Å, 1 Sn at 2.04–2.08 Å
Volume 540.9 Å³ per formula unit, formation energy -0.237 eV/atom

---

### UH56Si8C16N4
Space group C2/c (No. 15), 340 atoms in the conventional cell
Cell: a = 17.041 Å, b = 11.572 Å, c = 18.299 Å, β = 104.61 °
U ×4 at 0.5000 0.8361 0.7500; neighbours 4 N at 2.28 Å, 4 H at 2.53 Å
Si ×8 at 0.5643 0.6363 0.8631; neighbours 1 H at 1.52 Å, 1 N at 1.70 Å, 2 C at 1.86 Å
Si ×8 at 0.4541 0.7891 0.9315; neighbours 1 H at 1.48 Å, 1 N at 1.72 Å, 2 C at 1.87 Å
Si ×8 at 0.2888 0.8826 0.7417; neighbours 1 H at 1.49 Å, 1 N at 1.72 Å, 2 C at 1.87 Å
Si ×8 at 0.3910 0.0319 0.6607; neighbours 1 H at 1.52 Å, 1 N at 1.70 Å, 2 C at 1.86 Å
H ×8 at 0.6865 0.7252 0.9454; neighbours 1 C at 1.09 Å
H ×8 at 0.2045 0.0785 0.9274; neighbours 1 C at 1.09 Å
H ×8 at 0.1489 0.1143 0.9934; neighbours 1 C at 1.09 Å
H ×8 at 0.5005 0.4679 0.9089; neighbours 1 C at 1.09 Å
H ×8 at 0.5572 0.4244 0.8453; neighbours 1 C at 1.09 Å
H ×8 at 0.9604 0.9882 0.8110; neighbours 1 C at 1.09 Å
H ×8 at 0.5641 0.7403 0.0451; neighbours 1 C at 1.09 Å
H ×8 at 0.4958 0.8404 0.0672; neighbours 1 C at 1.09 Å
H ×8 at 0.5691 0.8873 0.0211; neighbours 1 C at 1.09 Å
H ×8 at 0.8359 0.1573 0.8935; neighbours 1 C at 1.09 Å
H ×8 at 0.3485 0.7048 0.9877; neighbours 1 C at 1.09 Å
H ×8 at 0.4121 0.5959 0.9671; neighbours 1 C at 1.09 Å
H ×8 at 0.1859 0.9298 0.6236; neighbours 1 C at 1.09 Å
H ×8 at 0.6504 0.3214 0.6750; neighbours 1 C at 1.09 Å
H ×8 at 0.2196 0.7855 0.6212; neighbours 1 C at 1.09 Å
H ×8 at 0.3003 0.0181 0.8494; neighbours 1 C at 1.09 Å
H ×8 at 0.2018 0.9582 0.8195; neighbours 1 C at 1.09 Å
H ×8 at 0.2311 0.0712 0.7673; neighbours 1 C at 1.09 Å
H ×8 at 0.3305 0.9329 0.5401; neighbours 1 C at 1.09 Å
H ×8 at 0.3555 0.0771 0.5236; neighbours 1 C at 1.09 Å
H ×8 at 0.2684 0.0476 0.5557; neighbours 1 C at 1.09 Å
H ×8 at 0.3220 0.2026 0.6961; neighbours 1 C at 1.09 Å
H ×8 at 0.4056 0.2439 0.6614; neighbours 1 C at 1.09 Å
H ×8 at 0.4215 0.1900 0.7547; neighbours 1 C at 1.09 Å
H ×8 at 0.5857 0.6573 0.7883; neighbours 1 Si at 1.52 Å, 1 U at 2.53 Å
H ×8 at 0.4087 0.8978 0.9074; neighbours 1 Si at 1.48 Å
H ×8 at 0.3069 0.7741 0.7863; neighbours 1 Si at 1.49 Å
H ×8 at 0.4799 0.0106 0.6632; neighbours 1 Si at 1.52 Å, 1 U at 2.54 Å
C ×8 at 0.1601 0.1387 0.9393; neighbours 3 H at 1.09 Å, 1 Si at 1.86 Å
C ×8 at 0.0161 0.9907 0.8564; neighbours 3 H at 1.09 Å, 1 Si at 1.87 Å
C ×8 at 0.5277 0.8168 0.0246; neighbours 3 H at 1.09 Å, 1 Si at 1.87 Å
C ×8 at 0.3807 0.6763 0.9463; neighbours 3 H at 1.09 Å, 1 Si at 1.87 Å
C ×8 at 0.2035 0.8517 0.6573; neighbours 3 H at 1.09 Å, 1 Si at 1.87 Å
C ×8 at 0.2525 0.9932 0.8000; neighbours 3 H at 1.09 Å, 1 Si at 1.87 Å
C ×8 at 0.3310 0.0214 0.5607; neighbours 3 H at 1.09 Å, 1 Si at 1.86 Å
C ×8 at 0.3846 0.1811 0.6969; neighbours 3 H at 1.09 Å, 1 Si at 1.86 Å
N ×8 at 0.5009 0.7503 0.8624; neighbours 2 Si at 1.70 Å, 1 U at 2.28 Å
N ×8 at 0.3762 0.9227 0.7181; neighbours 2 Si at 1.70 Å, 1 U at 2.28 Å
Volume 872.9 Å³ per formula unit, formation energy -0.277 eV/atom


# C12H5N18 polymorphs (±20 kJ/mol)

A) P-1, 321.1 Å³ per formula unit, relative energy 0.0 kJ/mol; a = 4.828 Å, b = 8.457 Å, c = 16.284 Å, α = 104.4 °, β = 93.7 °, γ = 91.5 °
   H: 1 N at 1.02 Å
   C: 3 N at 1.31–1.40 Å
   N: 1 to 3 C at 1.31–1.40 Å, 0 to 2 H at 1.02 Å

B) P-1, 329.3 Å³ per formula unit, relative energy 10.5 kJ/mol; a = 7.556 Å, b = 9.790 Å, c = 10.023 Å, α = 100.4 °, β = 112.1 °, γ = 97.9 °
   H: 1 N at 1.01 Å
   C: 3 N at 1.31–1.40 Å
   N: 1 to 3 C at 1.31–1.40 Å, 0 to 2 H at 1.01 Å


# Crystal structures (±0.05 eV/atom)

### C2H12F6N6Si
Space group C2/m (No. 12), 54 atoms in the conventional cell
Cell: a = 12.555 Å, b = 7.220 Å, c = 5.972 Å, β = 114.82 °
Si ×2 at 0.0000 0.0000 0.0000; neighbours 6 F at 1.69 Å
H ×8 at 0.2324 0.2200 0.2529; neighbours 1 N at 1.01 Å
H ×8 at 0.3532 0.3407 0.2561; neighbours 1 N at 1.01 Å
H ×8 at 0.0745 0.6205 0.2566; neighbours 1 N at 1.01 Å
C ×4 at 0.2237 0.5000 0.2731; neighbours 3 N at 1.33 Å
N ×4 at 0.1193 0.5000 0.2817; neighbours 2 H at 1.01 Å, 1 C at 1.33 Å
N ×8 at 0.2763 0.3407 0.2728; neighbours 2 H at 1.01 Å, 1 C at 1.33 Å
F ×8 at 0.4842 0.3344 0.1835; neighbours 1 Si at 1.69 Å
F ×4 at 0.1466 0.0000 0.1694; neighbours 1 Si at 1.69 Å
Volume 245.7 Å³ per formula unit, formation energy -1.136 eV/atom

### Pd4As
Space group I4/mmm (No. 139), 10 atoms in the conventional cell
Cell: a = 3.143 Å, c = 14.944 Å
As ×2 at 0.5000 0.5000 0.5000; neighbours 10 Pd at 2.63–3.00 Å
Pd ×4 at 0.5000 0.5000 0.9057; neighbours 4 As at 2.63 Å, 10 Pd at 2.73–3.14 Å
Pd ×4 at 0.0000 0.0000 0.7991; neighbours 13 Pd at 2.66–3.14 Å, 1 As at 3.00 Å
Volume 73.8 Å³ per formula unit, formation energy -0.169 eV/atom

### Y2Ni7Sn3
Space group Cmce (No. 64), 96 atoms in the conventional cell
Cell: a = 8.545 Å, b = 23.532 Å, c = 7.505 Å
Y ×8 at 0.0000 0.1937 0.5729; neighbours 12 Ni at 2.92–3.52 Å, 7 Sn at 3.25–3.77 Å, 2 Y at 4.59 Å
Y ×8 at 0.2078 0.5000 0.5000; neighbours 8 Ni at 2.86–3.42 Å, 6 Sn at 3.15–3.28 Å, 3 Y at 3.55–3.82 Å
Ni ×16 at 0.6497 0.1977 0.5769; neighbours 4 Ni at 2.50–2.61 Å, 3 Sn at 2.52–2.65 Å, 3 Y at 2.92–3.07 Å
Ni ×8 at 0.5000 0.1012 0.5588; neighbours 6 Ni at 2.39–2.61 Å, 3 Sn at 2.58–2.78 Å, 3 Y at 3.00–3.52 Å
Ni ×16 at 0.7637 0.1160 0.4078; neighbours 5 Ni at 2.38–2.84 Å, 4 Sn at 2.55–2.99 Å, 2 Y at 2.86–2.99 Å
Ni ×8 at 0.0000 0.0473 0.6403; neighbours 2 Ni at 2.59–3.07 Å, 4 Sn at 2.61–2.68 Å, 5 Y at 2.93–3.48 Å
Ni ×8 at 0.0000 0.3353 0.6901; neighbours 7 Ni at 2.39–2.84 Å, 3 Sn at 2.52–2.55 Å, 2 Y at 2.95–3.45 Å
Sn ×8 at 0.7500 0.2818 0.7500; neighbours 8 Ni at 2.52–2.68 Å, 4 Y at 3.26–3.28 Å
Sn ×8 at 0.7500 0.1064 0.7500; neighbours 8 Ni at 2.58–2.68 Å, 4 Y at 3.15–3.25 Å
Sn ×8 at 0.5000 0.4387 0.7098; neighbours 8 Ni at 2.55–2.99 Å, 5 Y at 3.16–3.77 Å
Volume 188.6 Å³ per formula unit, formation energy -0.514 eV/atom

### MnAl2N3
Space group Cmc2_1 (No. 36), 24 atoms in the conventional cell
Cell: a = 9.612 Å, b = 5.523 Å, c = 4.904 Å
Mn ×4 at 0.0000 0.6621 0.9854; neighbours 4 N at 1.94–2.02 Å
Al ×8 at 0.6707 0.6609 0.9892; neighbours 4 N at 1.87–1.92 Å
N ×8 at 0.6749 0.6610 0.3720; neighbours 3 Al at 1.87 Å, 1 Mn at 2.02 Å
N ×4 at 0.0000 0.6875 0.3804; neighbours 2 Al at 1.92 Å, 2 Mn at 1.94–2.00 Å
Volume 65.1 Å³ per formula unit, formation energy -1.046 eV/atom

### CuAlS2
Space group Fm-3m (No. 225), 16 atoms in the conventional cell
Cell: a = 6.166 Å
Al ×4 at 0.0000 0.0000 0.0000; neighbours 8 S at 2.67 Å
Cu ×4 at 0.5000 0.0000 0.0000; neighbours 8 S at 2.67 Å
S ×8 at 0.7500 0.7500 0.2500; neighbours 4 Al at 2.67 Å, 4 Cu at 2.67 Å
Volume 58.6 Å³ per formula unit, formation energy -0.044 eV/atom

### Pd3ErS4
Space group Pm-3n (No. 223), 16 atoms in the conventional cell
Cell: a = 6.600 Å
Er ×2 at 0.5000 0.5000 0.5000; neighbours 8 S at 2.86 Å
Pd ×6 at 0.5000 0.0000 0.7500; neighbours 4 S at 2.33 Å
S ×8 at 0.7500 0.2500 0.7500; neighbours 3 Pd at 2.33 Å, 2 Er at 2.86 Å
Volume 143.7 Å³ per formula unit, formation energy -1.019 eV/atom
Same arrangement of atoms: Pd3LaS4, CdPd3O4, Pd3YS4, LiPt3O4

### Ca2HoMn3O9
Space group P-1 (No. 2), 60 atoms in the conventional cell
Cell: a = 7.526 Å, b = 9.115 Å, c = 10.563 Å, α = 73.08 °, β = 89.13 °, γ = 66.17 °
Ca ×2 at 0.4436 0.1509 0.6010; neighbours 10 O at 2.29–3.05 Å
Ca ×2 at 0.7768 0.4797 0.2693; neighbours 10 O at 2.31–3.06 Å
Ca ×2 at 0.1129 0.8116 0.9374; neighbours 10 O at 2.30–3.11 Å
Ca ×2 at 0.2853 0.4866 0.2639; neighbours 10 O at 2.31–3.11 Å
Ho ×2 at 0.6237 0.8175 0.9308; neighbours 10 O at 2.26–3.15 Å
Ho ×2 at 0.9562 0.1545 0.5969; neighbours 10 O at 2.26–3.08 Å
Mn ×1 at 0.0000 0.5000 0.0000; neighbours 6 O at 1.92–1.93 Å
Mn ×2 at 0.3354 0.8313 0.6679; neighbours 6 O at 1.89–1.95 Å
Mn ×1 at 0.5000 0.5000 0.5000; neighbours 6 O at 1.92–1.94 Å
Mn ×2 at 0.8345 0.8342 0.1661; neighbours 6 O at 1.91–1.95 Å
Mn ×1 at 0.5000 0.5000 0.0000; neighbours 6 O at 1.92 Å
Mn ×2 at 0.8322 0.8336 0.6654; neighbours 6 O at 1.89–1.94 Å
Mn ×2 at 0.3334 0.8322 0.1688; neighbours 6 O at 1.91–1.95 Å
Mn ×1 at 0.0000 0.5000 0.5000; neighbours 6 O at 1.91–1.94 Å
O ×2 at 0.2534 0.4918 0.0426; neighbours 2 Mn at 1.93 Å, 2 Ca at 2.34–2.55 Å, 1 Ho at 2.51 Å
O ×2 at 0.5817 0.8353 0.7119; neighbours 2 Mn at 1.93 Å, 1 Ho at 2.29 Å, 2 Ca at 2.53–2.62 Å
O ×2 at 0.9207 0.1572 0.3803; neighbours 2 Mn at 1.94 Å, 2 Ho at 2.30–2.54 Å, 1 Ca at 2.58 Å
O ×2 at 0.5541 0.8947 0.1462; neighbours 2 Mn at 1.95 Å, 2 Ho at 2.30–2.56 Å, 1 Ca at 2.58 Å
O ×2 at 0.8894 0.2206 0.8149; neighbours 2 Mn at 1.91 Å, 2 Ca at 2.33–2.55 Å, 1 Ho at 2.54 Å
O ×2 at 0.2213 0.5593 0.4836; neighbours 2 Mn at 1.94 Å, 1 Ho at 2.29 Å, 2 Ca at 2.53–2.58 Å
O ×2 at 0.1990 0.0310 0.0176; neighbours 2 Mn at 1.93 Å, 2 Ca at 2.33–2.68 Å, 1 Ho at 2.44 Å
O ×2 at 0.5260 0.3584 0.6803; neighbours 2 Mn at 1.91–1.93 Å, 3 Ca at 2.31–2.56 Å
O ×2 at 0.8664 0.6977 0.3484; neighbours 2 Mn at 1.92 Å, 2 Ca at 2.33–2.68 Å, 1 Ho at 2.42 Å
O ×2 at 0.6140 0.3588 0.1785; neighbours 2 Mn at 1.90–1.92 Å, 3 Ca at 2.32–2.57 Å
O ×2 at 0.9352 0.6997 0.8478; neighbours 2 Mn at 1.93 Å, 2 Ca at 2.33–2.67 Å, 1 Ho at 2.42 Å
O ×2 at 0.2706 0.0319 0.5162; neighbours 2 Mn at 1.92 Å, 2 Ca at 2.33–2.68 Å, 1 Ho at 2.44 Å
O ×2 at 0.5661 0.2979 0.9505; neighbours 2 Mn at 1.92 Å, 1 Ho at 2.26 Å, 3 Ca at 2.38–3.06 Å
O ×2 at 0.9046 0.6365 0.6145; neighbours 2 Mn at 1.89–1.91 Å, 3 Ca at 2.31–3.05 Å, 1 Ho at 2.96 Å
O ×2 at 0.2338 0.9636 0.2871; neighbours 2 Mn at 1.92 Å, 2 Ho at 2.26–3.07 Å, 2 Ca at 2.39–3.11 Å
O ×2 at 0.5490 0.3125 0.4361; neighbours 2 Mn at 1.89–1.92 Å, 3 Ca at 2.29–2.97 Å, 1 Ho at 3.08 Å
O ×2 at 0.8740 0.6493 0.1015; neighbours 2 Mn at 1.91 Å, 1 Ho at 2.30 Å, 3 Ca at 2.31–3.11 Å
O ×2 at 0.2062 0.9815 0.7691; neighbours 2 Mn at 1.91–1.93 Å, 2 Ca at 2.30–3.04 Å, 2 Ho at 2.32–3.15 Å
Volume 157.4 Å³ per formula unit, formation energy -2.730 eV/atom

### KYW2O8
Space group C2/c (No. 15), 48 atoms in the conventional cell
Cell: a = 10.584 Å, b = 10.323 Å, c = 7.512 Å, β = 130.74 °
K ×4 at 0.5000 0.2010 0.7500; neighbours 12 O at 2.77–3.35 Å
Y ×4 at 0.5000 0.7711 0.7500; neighbours 8 O at 2.26–2.66 Å
W ×8 at 0.8033 0.0000 0.2634; neighbours 6 O at 1.78–2.29 Å
O ×8 at 0.8091 0.9241 0.5558; neighbours 2 W at 1.78–2.29 Å, 2 K at 2.77–2.80 Å
O ×8 at 0.2739 0.8413 0.3744; neighbours 1 W at 1.82 Å, 2 Y at 2.32–2.66 Å, 1 K at 3.12 Å
O ×8 at 0.3753 0.9197 0.8134; neighbours 1 W at 1.78 Å, 1 Y at 2.27 Å, 2 K at 2.90–3.35 Å
O ×8 at 0.4762 0.6086 0.5290; neighbours 2 W at 1.95–2.09 Å, 1 Y at 2.26 Å, 1 K at 3.00 Å
Volume 155.5 Å³ per formula unit, formation energy -2.748 eV/atom


# C2H4O polymorphs (±5 kJ/mol)

1) I4_1/a, 58.6 Å³ per formula unit, energy above the lowest 0.0 kJ/mol; a = 14.303 Å, c = 4.580 Å
   H: 1 C at 1.09 Å
   C: 1 to 3 H at 1.09 Å, 0 to 2 O at 1.40–1.43 Å, 1 C at 1.51 Å
   O: 2 C at 1.40–1.43 Å
2) P1, 53.9 Å³ per formula unit, energy above the lowest 37.1 kJ/mol; a = 4.391 Å, b = 4.780 Å, c = 20.187 Å, α = 86.9 °, β = 86.3 °, γ = 63.2 °
   H: 1 C at 1.09 Å
   C: 2 H at 1.09 Å, 1 O at 1.41 Å, 1 C at 1.50–1.52 Å
   O: 2 C at 1.41 Å


# NaH3C2PN3O4 polymorphs (±9 kJ/mol)

a) P2_1/c, 164.1 Å³ per formula unit, relative energy 493.3 kJ/mol; a = 6.799 Å, b = 12.562 Å, c = 9.065 Å, β = 122.0 °
   Na: 5 O at 2.30–2.37 Å
   P: 2 O at 1.48 Å, 2 N at 1.70–1.73 Å
   H: 0 to 1 H at 0.74 Å, 0 to 1 N at 1.02 Å
   C: 1 O at 1.19–1.21 Å, 2 N at 1.35–1.46 Å
   N: 1 to 2 C at 1.35–1.46 Å, 0 to 1 N at 1.62 Å, 0 to 1 P at 1.70–1.73 Å, 0 to 1 H at 1.02 Å
   O: 0 to 1 P at 1.48 Å, 1 to 2 Na at 2.30–2.37 Å, 0 to 1 C at 1.19–1.21 Å

b) P2_1/c, 139.8 Å³ per formula unit, relative energy 0.0 kJ/mol; a = 6.846 Å, b = 12.272 Å, c = 8.350 Å, β = 127.1 °
   Na: 6 O at 2.29–2.49 Å
   P: 2 O at 1.49 Å, 2 N at 1.69 Å
   H: 1 N at 1.02 Å
   C: 1 O at 1.23 Å, 2 N at 1.35–1.37 Å
   N: 1 H at 1.02 Å, 1 to 2 C at 1.35–1.37 Å, 0 to 1 P at 1.69 Å
   O: 0 to 1 C at 1.23 Å, 1 to 2 Na at 2.29–2.49 Å, 0 to 1 P at 1.49 Å


# MH9C5N2O8 (C2), M = Gd, Tb, Ho and Lu (±5 kJ/mol per atom)

compound    a (Å)   b (Å)  c (Å)  β (°)  M–O distance (Å)  formation energy from the elements (kJ/mol)
GdH9C5N2O8  11.392  7.043  6.544  109.0  2.34              -2616
TbH9C5N2O8  11.335  7.036  6.524  109.0  2.32              -2622
HoH9C5N2O8  11.253  7.006  6.485  108.9  2.29              -2635
LuH9C5N2O8  11.119  6.966  6.438  108.9  2.25              -2628